## Relaxed crystal structures (computed, machine-learned potential, ±0.05 eV/atom)

### CeSe2
Space group P1 (No. 1), 72 atoms in the conventional cell
Cell: a = 9.106 Å, b = 16.779 Å, c = 18.293 Å, α = 69.68 °, β = 86.57 °, γ = 86.12 °
Ce: neighbours 5 to 9 Se at 2.71–4.00 Å
Se: neighbours 0 to 2 Se at 2.37–2.42 Å, 1 to 6 Ce at 2.71–4.00 Å
Volume 108.9 Å³ per formula unit, formation energy -1.692 eV/atom

### C2H8BrN
Space group P2_1/m (No. 11), 24 atoms in the conventional cell
Cell: a = 4.510 Å, b = 6.154 Å, c = 8.153 Å, β = 91.82 °
H ×4 at 0.6987 0.1055 0.7149
H ×4 at 0.7462 0.6135 0.1329
H ×2 at 0.5209 0.7500 0.5513
H ×2 at 0.5244 0.2500 0.9651
H ×4 at 0.2109 0.3941 0.5587
C ×2 at 0.5590 0.2500 0.7098
C ×2 at 0.6482 0.7500 0.4399
Br ×2 at 0.0953 0.7500 0.8341
N ×2 at 0.3854 0.2500 0.8619
Volume 113.1 Å³ per formula unit, formation energy -0.347 eV/atom

### Rb2MgPr2W4O16
Space group P1 (No. 1), 25 atoms in the conventional cell
Cell: a = 7.404 Å, b = 7.433 Å, c = 8.286 Å, α = 63.56 °, β = 86.72 °, γ = 61.39 °
Rb ×1 at 0.1945 0.7558 0.7804
Rb ×1 at 0.7903 0.2586 0.1986
Pr ×1 at 0.7313 0.7990 0.1611
Pr ×1 at 0.2612 0.2091 0.8376
Mg ×1 at 0.9244 0.4484 0.5298
W ×1 at 0.3093 0.6979 0.3187
W ×1 at 0.6680 0.2850 0.6797
W ×1 at 0.6792 0.7893 0.6824
W ×1 at 0.3108 0.2009 0.3158
O ×1 at 0.2508 0.9540 0.3670
O ×1 at 0.7539 0.0568 0.6203
O ×1 at 0.6094 0.5738 0.7276
O ×1 at 0.3876 0.4203 0.2864
O ×1 at 0.9468 0.6158 0.6456
O ×1 at 0.0411 0.3934 0.3361
O ×1 at 0.3971 0.8444 0.0961
O ×1 at 0.6095 0.1494 0.9204
O ×1 at 0.6458 0.5318 0.4233
O ×1 at 0.3624 0.4699 0.5900
O ×1 at 0.6051 0.9571 0.3861
O ×1 at 0.3950 0.0427 0.6209
O ×1 at 0.0397 0.8028 0.2514
O ×1 at 0.9640 0.1927 0.7620
O ×1 at 0.7510 0.7145 0.9157
O ×1 at 0.2552 0.3032 0.0722
Volume 351.3 Å³ per formula unit, formation energy -2.526 eV/atom

### BaSrTbCrO6
Space group F-43m (No. 216), 40 atoms in the conventional cell
Cell: a = 8.089 Å
Ba ×4 at 0.5000 0.5000 0.5000
Sr ×4 at 0.0000 0.5000 0.5000
Tb ×4 at 0.7500 0.7500 0.7500
Cr ×4 at 0.2500 0.7500 0.7500
O ×24 at 0.4873 0.2500 0.2500
Volume 132.3 Å³ per formula unit, formation energy -2.954 eV/atom
Same arrangement of atoms: NaCaZrSbO6, NaLaMnWO6, CaZnEuNbO6, KCaEuWO6

### NdMoO4F
Space group P2_1/c (No. 14), 28 atoms in the conventional cell
Cell: a = 6.880 Å, b = 6.502 Å, c = 9.930 Å, β = 115.63 °
Nd ×4 at 0.6965 0.6271 0.9224
Mo ×4 at 0.1671 0.6345 0.3343
O ×4 at 0.9455 0.6561 0.3723
O ×4 at 0.7121 0.8997 0.0899
O ×4 at 0.0598 0.6070 0.1351
O ×4 at 0.3341 0.8579 0.4183
F ×4 at 0.4843 0.8836 0.7624
Volume 100.1 Å³ per formula unit, formation energy -2.968 eV/atom

### Li4Cu3Mn2Ti3O16
Space group P1 (No. 1), 28 atoms in the conventional cell
Cell: a = 5.777 Å, b = 5.779 Å, c = 9.325 Å, α = 92.24 °, β = 90.44 °, γ = 118.85 °
Li ×1 at 0.6696 0.3267 0.8976
Li ×1 at 0.9829 0.9554 0.9875
Li ×1 at 0.9943 0.9973 0.4917
Li ×1 at 0.3311 0.6745 0.4026
Ti ×1 at 0.3374 0.1702 0.2133
Ti ×1 at 0.8427 0.1886 0.2109
Ti ×1 at 0.1667 0.3350 0.7138
Mn ×1 at 0.6643 0.3400 0.4841
Mn ×1 at 0.3427 0.6705 0.9813
Cu ×1 at 0.8150 0.6636 0.2106
Cu ×1 at 0.1765 0.8306 0.7116
Cu ×1 at 0.6628 0.8173 0.7095
O ×1 at 0.3424 0.1713 0.6004
O ×1 at 0.5291 0.0465 0.3422
O ×1 at 0.6583 0.3270 0.1043
O ×1 at 0.0008 0.0063 0.3035
O ×1 at 0.9843 0.9928 0.8014
O ×1 at 0.8649 0.2211 0.5905
O ×1 at 0.4841 0.4517 0.3601
O ×1 at 0.9480 0.4819 0.3499
O ×1 at 0.1664 0.3465 0.1069
O ×1 at 0.8308 0.6769 0.5911
O ×1 at 0.0448 0.5299 0.8475
O ×1 at 0.4412 0.4695 0.8623
O ×1 at 0.3494 0.6619 0.6092
O ×1 at 0.2077 0.8603 0.0887
O ×1 at 0.4948 0.9421 0.8430
O ×1 at 0.6664 0.8445 0.0921
Volume 272.3 Å³ per formula unit, formation energy -2.077 eV/atom